# Mixtures of solids and their lowest-energy products at 0 K (calculated)

3 MoSe2 + 4 Ho -> 3 Mo + 2 Ho2Se3
Formation energies (kcal/mol): MoSe2 -52.8; Ho 0.0; Mo 0.0; Ho2Se3 -248.1.
ΔE = 3×(0.0) + 2×(-248.1) − 3×(-52.8) − 4×(0.0) ≈ -338 ± 11 kcal/mol

MoTe2 + SnTe: no products of lower energy found

* * *

WF6 + CuF2: no products of lower energy found
3 PdTe2 + 4 Hf → HfPd3 + 3 HfTe2   -215 ± 11 kcal/mol

* * *

RhI3 + Dy → Rh + DyI3   -4.72 ± 0.1 eV
3 EuCl3 + 2 Tb → 3 EuCl2 + Tb2Cl3   -7.31 ± 0.3 eV
BaS + Sn: no products of lower energy found
GeS2 + NiS: no products of lower energy found
7 Ge3N4 + 16 U → 21 Ge + 4 U4N7   -57.87 ± 3 eV
RhCl3 + Cr → Rh + CrCl3   -2.53 ± 0.1 eV
Mg3N2 + 2 NH3 → MgH4N2 + 2 MgHN   -1.21 ± 0.4 eV
CoCl2 + Pt: no products of lower energy found
Yb2S3 + Gd → GdS + 2 YbS   -3.90 ± 0.2 eV
TbF3 + CeF4: no products of lower energy found

* * *

HBr + BeBr2: no products of lower energy found
TbF3 + UF6: no products of lower energy found
UO3 + 2 K2O → K4UO5   -475 ± 16 kJ/mol
Pr2O3 + CoO: no products of lower energy found
6 Tc2O7 + 21 Mn → 5 Tc + 7 Mn3O4 + 7 TcO2   -6702 ± 80 kJ/mol
2 CoS + SnS2 → Co2S3 + SnS   -38 ± 15 kJ/mol
Er2Te3 + MnTe: no products of lower energy found
Cr2S3 + Sn: no products of lower energy found
ScBr3 + CoBr2: no products of lower energy found
3 UO3 + 2 Cr → Cr2O3 + 3 UO2   -676 ± 30 kJ/mol

* * *

CrCl3 + IrCl3: no products of lower energy found
3 TcF4 + 4 Bi -> 3 Tc + 4 BiF3   -713 ± 40 kJ/mol
2 DyBr3 + 3 Eu -> 2 Dy + 3 EuBr2   -525 ± 20 kJ/mol

* * *

BF3 + BeF2: no products of lower energy found
SmF3 + Rb → RbF + SmF2   -11 ± 2 kcal/mol
3 ThO2 + 4 Tb → 3 Th + 2 Tb2O3   -4 ± 6 kcal/mol